Relaxed crystal structures (computed, ±1.2 kcal/mol per atom)

La4CePd15
Space group P4/mmm (No. 123), 20 atoms in the conventional cell
Cell: a = 4.152 Å, c = 20.762 Å
La ×2 at 0.0000 0.0000 0.1990; neighbours 12 Pd at 2.93–2.97 Å, 1 Ce at 4.13 Å, 5 La at 4.15 Å
La ×2 at 0.0000 0.0000 0.3995; neighbours 12 Pd at 2.94 Å, 6 La at 4.15–4.17 Å
Ce ×1 at 0.0000 0.0000 0.0000; neighbours 12 Pd at 2.88–2.94 Å, 2 La at 4.13 Å, 4 Ce at 4.15 Å
Pd ×1 at 0.5000 0.5000 0.0000; neighbours 8 Pd at 2.88 Å, 4 Ce at 2.94 Å
Pd ×2 at 0.5000 0.5000 0.1975; neighbours 4 La at 2.94 Å, 8 Pd at 2.95 Å
Pd ×2 at 0.5000 0.5000 0.3993; neighbours 4 La at 2.94 Å, 8 Pd at 2.95 Å
Pd ×4 at 0.5000 0.0000 0.0964; neighbours 8 Pd at 2.88–2.95 Å, 2 Ce at 2.88 Å, 2 La at 2.97 Å
Pd ×4 at 0.5000 0.0000 0.2986; neighbours 4 La at 2.93–2.95 Å, 8 Pd at 2.94–2.95 Å
Pd ×2 at 0.5000 0.0000 0.5000; neighbours 8 Pd at 2.94 Å, 4 La at 2.94 Å
Volume 357.9 Å³ per formula unit, formation energy -383 kcal/mol

LaCePd6
Space group P4/mmm (No. 123), 8 atoms in the conventional cell
Cell: a = 4.136 Å, c = 8.268 Å
La ×1 at 0.5000 0.5000 0.5000; neighbours 12 Pd at 2.92–2.96 Å, 2 Ce at 4.13 Å, 4 La at 4.14 Å
Ce ×1 at 0.5000 0.5000 0.0000; neighbours 12 Pd at 2.89–2.92 Å, 2 La at 4.13 Å, 4 Ce at 4.14 Å
Pd ×1 at 0.0000 0.0000 0.0000; neighbours 8 Pd at 2.89 Å, 4 Ce at 2.92 Å
Pd ×1 at 0.0000 0.0000 0.5000; neighbours 4 La at 2.92 Å, 8 Pd at 2.96 Å
Pd ×4 at 0.0000 0.5000 0.2441; neighbours 8 Pd at 2.89–2.96 Å, 2 Ce at 2.89 Å, 2 La at 2.96 Å
Volume 141.4 Å³ per formula unit, formation energy -159 kcal/mol
Same arrangement of atoms: PrYSn6, CeYIn6, YUPd6, CeScPd6

LaCePd4Si4
Space group P4/mmm (No. 123), 10 atoms in the conventional cell
Cell: a = 4.220 Å, c = 9.922 Å
La ×1 at 0.0000 0.0000 0.5000; neighbours 10 Si at 3.22–3.77 Å, 8 Pd at 3.27 Å, 4 La at 4.22 Å
Ce ×1 at 0.5000 0.5000 0.0000; neighbours 10 Si at 3.21–3.76 Å, 8 Pd at 3.24 Å, 4 Ce at 4.22 Å
Si ×2 at 0.0000 0.0000 0.1196; neighbours 1 Si at 2.37 Å, 4 Pd at 2.46 Å, 4 Ce at 3.21 Å, 1 La at 3.77 Å
Si ×2 at 0.5000 0.5000 0.6211; neighbours 1 Si at 2.40 Å, 4 Pd at 2.48 Å, 4 La at 3.22 Å, 1 Ce at 3.76 Å
Pd ×4 at 0.5000 0.0000 0.2478; neighbours 4 Si at 2.46 Å, 4 Pd at 2.98 Å, 2 Ce at 3.24 Å, 2 La at 3.27 Å
Volume 176.7 Å³ per formula unit, formation energy -225 kcal/mol
Same arrangement of atoms: LaCeCu4Si4

LaCeRh4
Space group F-43m (No. 216), 24 atoms in the conventional cell
Cell: a = 7.578 Å
La ×4 at 0.2500 0.7500 0.2500; neighbours 12 Rh at 3.14 Å, 4 Ce at 3.28 Å
Ce ×4 at 0.0000 0.0000 0.0000; neighbours 12 Rh at 3.14 Å, 4 La at 3.28 Å
Rh ×16 at 0.3749 0.6251 0.6251; neighbours 6 Rh at 2.68 Å, 3 Ce at 3.14 Å, 3 La at 3.14 Å
Volume 108.8 Å³ per formula unit, formation energy -94 kcal/mol
Same arrangement of atoms: PrYAl4, ScNi4Au, SmErMn4, DyNi4Au

LaCeRu4
Space group F-43m (No. 216), 24 atoms in the conventional cell
Cell: a = 7.594 Å
La ×4 at 0.7500 0.7500 0.7500; neighbours 12 Ru at 3.15 Å, 4 Ce at 3.29 Å
Ce ×4 at 0.0000 0.0000 0.0000; neighbours 12 Ru at 3.15 Å, 4 La at 3.29 Å
Ru ×16 at 0.1253 0.6253 0.8747; neighbours 6 Ru at 2.68 Å, 3 Ce at 3.15 Å, 3 La at 3.15 Å
Volume 109.5 Å³ per formula unit, formation energy -20 kcal/mol
Same arrangement of atoms: PrYAl4, HoZrCo4, SmErMn4, ScCu4Sn

LaCe4Ru10Si10
Space group I4/mmm (No. 139), 50 atoms in the conventional cell
Cell: a = 4.199 Å, c = 48.541 Å
La ×2 at 0.0000 0.0000 0.0000; neighbours 8 Ru at 3.25 Å, 10 Si at 3.27–3.58 Å, 4 La at 4.20 Å
Ce ×4 at 0.5000 0.5000 0.1006; neighbours 8 Ru at 3.19 Å, 10 Si at 3.24–3.53 Å, 4 Ce at 4.20 Å
Ce ×4 at 0.0000 0.0000 0.2002; neighbours 8 Ru at 3.20 Å, 10 Si at 3.24–3.53 Å, 4 Ce at 4.20 Å
Si ×4 at 0.5000 0.5000 0.0282; neighbours 4 Ru at 2.38 Å, 4 La at 3.27 Å, 1 Ce at 3.52 Å
Si ×4 at 0.0000 0.0000 0.1275; neighbours 4 Ru at 2.38 Å, 1 Si at 2.60 Å, 5 Ce at 3.24–3.53 Å
Si ×4 at 0.5000 0.5000 0.2271; neighbours 4 Ru at 2.38 Å, 1 Si at 2.61 Å, 5 Ce at 3.24–3.53 Å
Si ×4 at 0.0000 0.0000 0.3266; neighbours 4 Ru at 2.38 Å, 1 Si at 2.61 Å, 5 Ce at 3.24–3.53 Å
Si ×4 at 0.5000 0.5000 0.4262; neighbours 4 Ru at 2.37 Å, 1 Si at 2.60 Å, 4 Ce at 3.24 Å, 1 La at 3.58 Å
Ru ×8 at 0.0000 0.5000 0.0511; neighbours 4 Si at 2.37 Å, 4 Ru at 2.97 Å, 2 Ce at 3.19 Å, 2 La at 3.25 Å
Ru ×8 at 0.5000 0.0000 0.1504; neighbours 4 Si at 2.38 Å, 4 Ru at 2.97 Å, 4 Ce at 3.20 Å
Ru ×4 at 0.0000 0.5000 0.2500; neighbours 4 Si at 2.38 Å, 4 Ru at 2.97 Å, 4 Ce at 3.20 Å
Volume 427.9 Å³ per formula unit, formation energy -521 kcal/mol